Ternary bromides from AlBr3 and bromides of the lanthanides (computed, from a machine-learned potential, ±11 kJ/mol)

La: reaction LaBr3 + 3 AlBr3 → LaAl3Br12; reaction energy per formula unit formed -12 kJ/mol; change in volume 10.9 %. Ce: reaction CeBr3 + 3 AlBr3 → CeAl3Br12; reaction energy per formula unit formed -16 kJ/mol; change in volume 10.8 %. Pr: reaction PrBr3 + 3 AlBr3 → PrAl3Br12; reaction energy per formula unit formed -16 kJ/mol; change in volume 10.6 %. Nd: reaction NdBr3 + 3 AlBr3 → NdAl3Br12; reaction energy per formula unit formed -20 kJ/mol; change in volume 10.5 %. Sm: reaction SmBr3 + 3 AlBr3 → SmAl3Br12; reaction energy per formula unit formed -21 kJ/mol; change in volume 10.0 %.

Ternary selenides from Cr2Se3 and selenides of the lanthanides (±0.15 eV)

La: reaction La2Se3 + Cr2Se3 = 2 LaCrSe3; energy per formula unit of product -0.18 eV. Ce: reaction Ce2Se3 + Cr2Se3 = 2 CeCrSe3; energy per formula unit of product -0.17 eV. Pr: reaction Pr2Se3 + Cr2Se3 = 2 PrCrSe3; energy per formula unit of product -0.14 eV. Nd: reaction Nd2Se3 + Cr2Se3 = 2 NdCrSe3; energy per formula unit of product -0.13 eV. Tb: reaction Tb2Se3 + Cr2Se3 = 2 TbCrSe3; energy per formula unit of product 0.06 eV. Dy: reaction Dy2Se3 + Cr2Se3 = 2 DyCrSe3; energy per formula unit of product 0.09 eV.